Mixtures of solids and their lowest-energy products at 0 K (calculated)

3 RuF4 + 4 Tb ⟶ 3 Ru + 4 TbF3
Formation energies (eV): RuF4 -8.230; Tb 0.000; Ru 0.000; TbF3 -17.602.
ΔE = 3×(0.000) + 4×(-17.602) − 3×(-8.230) − 4×(0.000) ≈ -45.72 ± 0.4 eV

Dy2Se3 + Lu ⟶ 2 DySe + LuSe
Formation energies (eV): Dy2Se3 -10.85; Lu 0.00; DySe -4.10; LuSe -3.62.
ΔE = 2×(-4.10) + 1×(-3.62) − 1×(-10.85) − 1×(0.00) = -0.97 ± 0.2 eV

CaSe + La: no products of lower energy found

26 Ga2S3 + 39 Zr ⟶ 34 GaS + 6 ZrGa3 + 11 Zr3S4
Formation energies (eV): Ga2S3 -4.337; Zr 0.000; GaS -1.618; ZrGa3 -2.285; Zr3S4 -12.748.
ΔE = 34×(-1.618) + 6×(-2.285) + 11×(-12.748) − 26×(-4.337) − 39×(0.000) ≈ -96.19 ± 1.4 eV

Li2O + Ga2O3 ⟶ 2 LiGaO2
Formation energies (eV): Li2O -6.229; Ga2O3 -11.388; LiGaO2 -9.474.
ΔE = 2×(-9.474) − 1×(-6.229) − 1×(-11.388) ≈ -1.33 ± 0.13 eV

TcS2 + FeS: no products of lower energy found

NH3 + ScN: no products of lower energy found

AuCl3 + PdCl2: no products of lower energy found